## Reactions of Al2O3 with oxides of the lanthanides (computed, from a machine-learned potential, ±8 kJ/mol)

- La: reaction La2O3 + Al2O3 ⟶ 2 LaAlO3, energy per formula unit of product -67 kJ/mol, change in volume -12.7 %
- Ce: reaction Ce2O3 + Al2O3 ⟶ 2 CeAlO3, energy per formula unit of product -54 kJ/mol, change in volume -11.5 %
- Pr: reaction Pr2O3 + Al2O3 ⟶ 2 PrAlO3, energy per formula unit of product -52 kJ/mol, change in volume -17.6 %
- Nd: reaction Nd2O3 + Al2O3 ⟶ 2 NdAlO3, energy per formula unit of product -50 kJ/mol, change in volume -17.2 %
- Sm: reaction Sm2O3 + Al2O3 ⟶ 2 SmAlO3, energy per formula unit of product -40 kJ/mol, change in volume -15.7 %
- Eu: reaction Eu2O3 + Al2O3 ⟶ 2 EuAlO3, energy per formula unit of product -30 kJ/mol, change in volume -14.9 %
- Gd: reaction Gd2O3 + Al2O3 ⟶ 2 GdAlO3, energy per formula unit of product -36 kJ/mol, change in volume -14.7 %
- Tb: reaction Tb2O3 + Al2O3 ⟶ 2 TbAlO3, energy per formula unit of product -32 kJ/mol, change in volume -13.9 %
- Dy: reaction Dy2O3 + Al2O3 ⟶ 2 DyAlO3, energy per formula unit of product -28 kJ/mol, change in volume -13.3 %
- Ho: reaction Ho2O3 + Al2O3 ⟶ 2 HoAlO3, energy per formula unit of product -27 kJ/mol, change in volume -13.0 %
- Er: reaction Er2O3 + Al2O3 ⟶ 2 ErAlO3, energy per formula unit of product -26 kJ/mol, change in volume -12.7 %
- Tm: reaction Tm2O3 + Al2O3 ⟶ 2 TmAlO3, energy per formula unit of product -22 kJ/mol, change in volume -12.4 %
- Lu: reaction Lu2O3 + Al2O3 ⟶ 2 LuAlO3, energy per formula unit of product -16 kJ/mol, change in volume -11.7 %

* * *

## Reactions of As2O5 with oxides of the alkali metals (±0.13 eV)

- Li: reaction 3 Li2O + As2O5 → 2 Li3AsO4, reaction energy per formula unit formed −3.62 eV
- Na: reaction 3 Na2O + As2O5 → 2 Na3AsO4, reaction energy per formula unit formed −4.73 eV
- K: reaction 3 K2O + As2O5 → 2 K3AsO4, reaction energy per formula unit formed −5.59 eV
- Cs: reaction 3 Cs2O + As2O5 → 2 Cs3AsO4, reaction energy per formula unit formed −5.85 eV

* * *

## Reactions of Ac2O3 with oxides of the 3d metals (±0.08 eV)

- Sc: reaction Sc2O3 + Ac2O3 -> 2 AcScO3, energy per formula unit of product -0.07 eV, change in volume -8.8 %
- Cr: reaction Cr2O3 + Ac2O3 -> 2 AcCrO3, energy per formula unit of product -0.80 eV, change in volume -12.6 %
- Fe: reaction Fe2O3 + Ac2O3 -> 2 AcFeO3, energy per formula unit of product -0.70 eV, change in volume -11.3 %

* * *

## Reactions of ZnO with oxides of the alkali metals (±8 kJ/mol)

element  reaction               energy per formula unit of product (kJ/mol)
Na       Na2O + ZnO -> Na2ZnO2  -28
K        K2O + ZnO -> K2ZnO2    -57
Rb       Rb2O + ZnO -> Rb2ZnO2  -57
Cs       Cs2O + ZnO -> Cs2ZnO2  -53

* * *

## Relaxed crystal structures (±0.05 eV per atom)

### LiFeSnO4
Space group Pmc2_1 (No. 26), 14 atoms in the conventional cell
Cell: a = 3.070 Å, b = 5.183 Å, c = 9.530 Å
Li ×2 at 0.5000 0.2096 0.9625; neighbours 4 O at 1.84–2.16 Å
Fe ×2 at 0.5000 0.2223 0.3453; neighbours 6 O at 1.95–2.15 Å
Sn ×2 at 0.0000 0.2894 0.6338; neighbours 6 O at 2.04–2.06 Å
O ×2 at 0.0000 0.0370 0.4676; neighbours 2 Li at 2.00 Å, 1 Sn at 2.05 Å, 2 Fe at 2.15 Å
O ×2 at 0.0000 0.3916 0.2591; neighbours 2 Fe at 1.95 Å, 1 Sn at 2.04 Å
O ×2 at 0.5000 0.4511 0.5189; neighbours 1 Li at 1.84 Å, 1 Fe at 2.04 Å, 2 Sn at 2.06 Å
O ×2 at 0.5000 0.8833 0.2418; neighbours 1 Fe at 2.01 Å, 2 Sn at 2.05 Å, 1 Li at 2.16 Å
Volume 75.8 Å³ per formula unit, formation energy -13.64 eV per formula unit

### LiVP3O9
Space group Cc (No. 9), 56 atoms in the conventional cell
Cell: a = 11.075 Å, b = 6.566 Å, c = 9.734 Å, β = 91.20 °
Li ×4 at 0.1546 0.3628 0.5254; neighbours 3 O at 1.91–2.03 Å
V ×4 at 0.8366 0.4982 0.4986; neighbours 6 O at 2.09–2.19 Å
P ×4 at 0.9818 0.2566 0.7468; neighbours 4 O at 1.47–1.58 Å
P ×4 at 0.8779 0.1565 0.2442; neighbours 4 O at 1.47–1.59 Å
P ×4 at 0.6403 0.3983 0.7535; neighbours 4 O at 1.47–1.59 Å
O ×4 at 0.3812 0.4149 0.2451; neighbours 2 P at 1.58 Å
O ×4 at 0.1029 0.1307 0.7640; neighbours 2 P at 1.58 Å
O ×4 at 0.0162 0.2152 0.2267; neighbours 2 P at 1.58 Å
O ×4 at 0.9683 0.3858 0.8695; neighbours 1 P at 1.47 Å, 1 V at 2.09 Å
O ×4 at 0.9884 0.3587 0.6096; neighbours 1 P at 1.50 Å, 1 Li at 2.03 Å, 1 V at 2.18 Å
O ×4 at 0.8333 0.2287 0.3773; neighbours 1 P at 1.47 Å, 1 V at 2.13 Å
O ×4 at 0.8133 0.2206 0.1152; neighbours 1 P at 1.49 Å, 1 Li at 2.02 Å, 1 V at 2.19 Å
O ×4 at 0.7153 0.3646 0.6327; neighbours 1 P at 1.47 Å, 1 V at 2.09 Å
O ×4 at 0.6899 0.3393 0.8916; neighbours 1 P at 1.49 Å, 1 Li at 1.91 Å, 1 V at 2.19 Å
Volume 176.9 Å³ per formula unit, formation energy -34.47 eV per formula unit

### ZnNi4O8
Space group P1 (No. 1), 13 atoms in the conventional cell
Cell: a = 2.863 Å, b = 6.735 Å, c = 6.921 Å, α = 81.67 °, β = 78.55 °, γ = 78.45 °
Zn ×1 at 0.6414 0.8835 0.8286; neighbours 5 O at 2.02–2.24 Å
Ni ×1 at 0.3654 0.8312 0.4372; neighbours 6 O at 1.84–1.92 Å
Ni ×1 at 0.8632 0.4911 0.7938; neighbours 6 O at 1.84–2.12 Å
Ni ×1 at 0.1565 0.5151 0.1609; neighbours 6 O at 1.82–1.90 Å
Ni ×1 at 0.6576 0.1954 0.5031; neighbours 6 O at 1.84–2.01 Å
O ×1 at 0.1349 0.3481 0.3933; neighbours 3 Ni at 1.82–1.87 Å
O ×1 at 0.5448 0.6802 0.2254; neighbours 3 Ni at 1.84–1.89 Å
O ×1 at 0.4833 0.3295 0.7273; neighbours 3 Ni at 1.84–1.90 Å
O ×1 at 0.8637 0.6972 0.5718; neighbours 3 Ni at 1.87–1.92 Å, 1 Zn at 2.24 Å
O ×1 at 0.8434 0.9932 0.3218; neighbours 3 Ni at 1.90 Å
O ×1 at 0.1954 0.6714 0.9089; neighbours 3 Ni at 1.90–2.12 Å, 2 Zn at 2.02–2.05 Å
O ×1 at 0.1813 0.0163 0.6361; neighbours 3 Ni at 1.92–2.01 Å, 2 Zn at 2.05–2.09 Å
O ×1 at 0.7743 0.3683 0.0611; neighbours 3 Ni at 1.89 Å
Volume 127.4 Å³ per formula unit, formation energy -11.91 eV per formula unit

### TlMgH12PO10
Space group Pmn2_1 (No. 31), 50 atoms in the conventional cell
Cell: a = 6.829 Å, b = 6.100 Å, c = 11.172 Å
Mg ×2 at 0.5000 0.3802 0.1204; neighbours 6 O at 2.05–2.11 Å
Tl ×2 at 0.0000 0.6404 0.2693; neighbours 5 O at 2.87–3.03 Å
P ×2 at 0.0000 0.0064 0.9894; neighbours 4 O at 1.53 Å
H ×2 at 0.0000 0.1719 0.6545; neighbours 1 O at 0.97 Å
H ×4 at 0.3212 0.6132 0.4753; neighbours 1 O at 0.99 Å
H ×4 at 0.2032 0.7907 0.8104; neighbours 1 O at 0.99 Å
H ×4 at 0.6776 0.8205 0.6903; neighbours 1 O at 0.99 Å
H ×4 at 0.6169 0.0024 0.0018; neighbours 1 O at 0.99 Å
H ×2 at 0.0000 0.2734 0.7847; neighbours 1 O at 0.99 Å
H ×4 at 0.2495 0.6323 0.9877; neighbours 1 O at 0.99 Å
O ×4 at 0.7915 0.5209 0.4997; neighbours 2 H at 0.99 Å, 1 Mg at 2.05 Å, 1 Tl at 3.03 Å
O ×2 at 0.5000 0.6904 0.1982; neighbours 2 H at 0.97–0.99 Å, 1 Mg at 2.08 Å
O ×4 at 0.7745 0.7245 0.7307; neighbours 2 H at 0.99 Å, 1 Mg at 2.07 Å, 1 Tl at 2.94 Å
O ×4 at 0.8149 0.8833 0.9487; neighbours 1 P at 1.54 Å
O ×2 at 0.5000 0.9686 0.6261; neighbours 1 P at 1.53 Å, 1 Tl at 2.87 Å
O ×2 at 0.0000 0.2353 0.9301; neighbours 1 P at 1.55 Å
O ×2 at 0.5000 0.0649 0.0420; neighbours 2 H at 0.99 Å, 1 Mg at 2.11 Å
Volume 232.7 Å³ per formula unit, formation energy -37.77 eV per formula unit

* * *

### KH3O2
Space group P2_1/c (No. 14), 24 atoms in the conventional cell
Cell: a = 5.825 Å, b = 5.722 Å, c = 7.769 Å, β = 109.30 °
K ×4; neighbours 9 O at 2.76–3.53 Å
H ×4; neighbours 1 O at 0.97 Å
H ×4; neighbours 1 O at 1.00 Å
H ×4; neighbours 1 O at 1.01 Å
O ×4; neighbours 2 H at 1.00 Å, 5 K at 2.76–3.53 Å
O ×4; neighbours 1 H at 0.97 Å, 4 K at 2.80–3.26 Å
Volume 61.1 Å³ per formula unit, formation energy -8.21 eV per formula unit

### CaV4O8
Space group P1 (No. 1), 13 atoms in the conventional cell
Cell: a = 3.027 Å, b = 6.622 Å, c = 7.290 Å, α = 86.53 °, β = 78.16 °, γ = 76.82 °
Ca ×1; neighbours 8 O at 2.37–2.92 Å
V ×1; neighbours 6 O at 1.90–2.09 Å, 2 V at 2.85–2.88 Å
V ×1; neighbours 6 O at 1.82–2.10 Å
V ×1; neighbours 6 O at 1.75–2.01 Å
V ×1; neighbours 6 O at 1.92–2.09 Å, 2 V at 2.85–2.88 Å
O ×1; neighbours 3 V at 1.75–2.00 Å
O ×1; neighbours 3 V at 1.90–1.94 Å, 1 Ca at 2.92 Å
O ×1; neighbours 3 V at 1.90–1.92 Å
O ×1; neighbours 3 V at 1.82–2.00 Å, 1 Ca at 2.61 Å
O ×1; neighbours 3 V at 2.03–2.09 Å, 2 Ca at 2.64–2.68 Å
O ×1; neighbours 3 V at 1.98–2.10 Å, 2 Ca at 2.37 Å
O ×1; neighbours 3 V at 2.02–2.09 Å, 2 Ca at 2.55–2.57 Å
O ×1; neighbours 3 V at 1.83–2.01 Å
Volume 139.2 Å³ per formula unit, formation energy -34.17 eV per formula unit

* * *

## Relaxed crystal structures (±0.03 eV/atom)

KNdC2O6
Space group Pmn2_1 (No. 31), 40 atoms in the conventional cell
Cell: a = 9.697 Å, b = 6.440 Å, c = 8.460 Å
K ×4; neighbours 11 O at 2.76–3.55 Å
Nd ×2; neighbours 9 O at 2.33–2.54 Å
Nd ×2; neighbours 9 O at 2.33–2.57 Å
C ×4; neighbours 3 O at 1.27–1.29 Å
C ×2; neighbours 3 O at 1.27–1.29 Å
C ×2; neighbours 3 O at 1.28 Å
O ×2; neighbours 1 C at 1.28 Å, 1 Nd at 2.33 Å, 2 K at 2.94 Å
O ×2; neighbours 1 C at 1.29 Å, 1 Nd at 2.46 Å, 2 K at 2.79 Å
O ×2; neighbours 1 C at 1.27 Å, 1 Nd at 2.33 Å, 2 K at 3.24 Å
O ×4; neighbours 1 C at 1.27 Å, 2 Nd at 2.45–2.55 Å, 2 K at 3.36–3.55 Å
O ×4; neighbours 1 C at 1.28 Å, 2 Nd at 2.50–2.54 Å, 1 K at 2.87 Å
O ×4; neighbours 1 C at 1.29 Å, 2 Nd at 2.48–2.57 Å, 2 K at 3.25–3.29 Å
O ×4; neighbours 1 C at 1.29 Å, 1 Nd at 2.46 Å, 2 K at 2.81 Å
O ×2; neighbours 1 C at 1.29 Å, 1 Nd at 2.44 Å, 2 K at 2.76 Å
Volume 132.1 Å³ per formula unit, formation energy -2.375 eV/atom

---

Tm2Zr2O7
Space group Fd-3m (No. 227), 88 atoms in the conventional cell
Cell: a = 10.394 Å
Tm ×16; neighbours 8 O at 2.25–2.46 Å
Zr ×16; neighbours 6 O at 2.07 Å
O ×48; neighbours 2 Zr at 2.07 Å, 2 Tm at 2.46 Å
O ×8; neighbours 4 Tm at 2.25 Å
Volume 140.3 Å³ per formula unit, formation energy -3.818 eV/atom

---

CaCu3V4O12
Space group Im-3 (No. 204), 40 atoms in the conventional cell
Cell: a = 7.252 Å
Ca ×2; neighbours 12 O at 2.55 Å
V ×8; neighbours 6 O at 1.91 Å
Cu ×6; neighbours 4 O at 1.96 Å
O ×24; neighbours 2 V at 1.91 Å, 1 Cu at 1.96 Å, 1 Ca at 2.55 Å
Volume 190.7 Å³ per formula unit, formation energy -2.141 eV/atom

* * *

## Reactions of solids, 0 K

2 SiO2 + Na2O → Na2Si2O5   -56 ± 3 kcal/mol
Dy2O3 + 3 TeO2 → Dy2Te3O9   -45 ± 10 kcal/mol